## Relaxed crystal structure (calculated, machine-learned potential, ±4 kJ/mol per atom)

LiAcTe2
Space group Fm-3m (No. 225), 16 atoms in the conventional cell
Cell: a = 7.837 Å
Li ×4 at 0.5000 0.5000 0.0000; neighbours 6 Ac at 3.92 Å
Ac ×4 at 0.5000 0.0000 0.0000; neighbours 8 Te at 3.39 Å, 6 Li at 3.92 Å
Te ×8 at 0.7500 0.2500 0.2500; neighbours 4 Ac at 3.39 Å
Volume 120.3 Å³ per formula unit, formation energy -545 kJ/mol